Crystal structure (computed, ±5 kJ/mol per atom)

MnFeCoAl
Space group F-43m (No. 216), 16 atoms in the conventional cell
Cell: a = 5.722 Å
Mn ×4 at 0.2500 0.2500 0.7500; neighbours 4 Co at 2.48 Å, 4 Fe at 2.48 Å, 6 Al at 2.86 Å
Al ×4 at 0.2500 0.2500 0.2500; neighbours 4 Co at 2.48 Å, 4 Fe at 2.48 Å, 6 Mn at 2.86 Å
Fe ×4 at 0.5000 0.5000 0.0000; neighbours 4 Al at 2.48 Å, 4 Mn at 2.48 Å, 6 Co at 2.86 Å
Co ×4 at 0.5000 0.0000 0.0000; neighbours 4 Mn at 2.48 Å, 4 Al at 2.48 Å, 6 Fe at 2.86 Å
Volume 46.8 Å³ per formula unit, formation energy −87 kJ/mol
Same arrangement of atoms: MnCoPdSn, YPdAuIn, LiMgPdSn, LiMgPdSb

---

Crystal structures (±1.2 kcal/mol per atom)

### VFeCoAl
Space group F-43m (No. 216), 16 atoms in the conventional cell
Cell: a = 5.736 Å
Al ×4 at 0.5000 0.0000 0.5000; neighbours 4 Co at 2.48 Å, 4 Fe at 2.48 Å, 6 V at 2.87 Å
V ×4 at 0.0000 0.0000 0.5000; neighbours 4 Fe at 2.48 Å, 4 Co at 2.48 Å, 6 Al at 2.87 Å
Fe ×4 at 0.2500 0.2500 0.2500; neighbours 4 V at 2.48 Å, 4 Al at 2.48 Å, 6 Co at 2.87 Å
Co ×4 at 0.2500 0.7500 0.2500; neighbours 4 V at 2.48 Å, 4 Al at 2.48 Å, 6 Fe at 2.87 Å
Volume 47.2 Å³ per formula unit, formation energy -33 kcal/mol
Same arrangement of atoms: MnNiCuSn, LiMgPtSb, YPdAuIn, LiMgPdSb

### Co2AlGa
Space group P4/mmm (No. 123), 4 atoms in the conventional cell
Cell: a = 4.032 Å, c = 2.864 Å
Al ×1 at 0.0000 0.0000 0.5000; neighbours 8 Co at 2.47 Å, 4 Ga at 2.85 Å, 2 Al at 2.86 Å
Ga ×1 at 0.5000 0.5000 0.5000; neighbours 8 Co at 2.47 Å, 4 Al at 2.85 Å, 2 Ga at 2.86 Å
Co ×2 at 0.5000 0.0000 0.0000; neighbours 4 Ga at 2.47 Å, 4 Al at 2.47 Å, 6 Co at 2.85 Å
Volume 46.5 Å³ per formula unit, formation energy -42 kcal/mol
Same arrangement of atoms: Ta2VRh, MgHfCu2, CaHfRh2, Ti2NbRh

### Sr2Co2AlGaO7
Space group Ima2 (No. 46), 52 atoms in the conventional cell
Cell: a = 21.726 Å, b = 5.560 Å, c = 5.396 Å
Sr ×8 at 0.8508 0.0225 0.9993; neighbours 9 O at 2.42–3.30 Å
Al ×4 at 0.0000 0.5000 0.5029; neighbours 4 O at 1.81 Å
Ga ×4 at 0.7500 0.5722 0.9675; neighbours 4 O at 1.84–1.87 Å
Co ×8 at 0.5677 0.5065 0.0025; neighbours 5 O at 2.01–2.29 Å
O ×8 at 0.9464 0.1757 0.8203; neighbours 1 Al at 1.81 Å, 2 Co at 2.02–2.11 Å, 2 Sr at 2.44–3.18 Å
O ×4 at 0.7500 0.6303 0.6263; neighbours 2 Ga at 1.86 Å, 2 Sr at 2.45 Å
O ×8 at 0.6721 0.0446 0.5260; neighbours 1 Ga at 1.84 Å, 1 Co at 2.29 Å, 4 Sr at 2.46–3.20 Å
O ×8 at 0.5585 0.8320 0.1711; neighbours 1 Al at 1.82 Å, 2 Co at 2.01–2.03 Å, 2 Sr at 2.42–3.30 Å
Volume 163.0 Å³ per formula unit, formation energy -714 kcal/mol

### KCo3AlH2Si3O12
Space group P1 (No. 1), 22 atoms in the conventional cell
Cell: a = 5.296 Å, b = 5.297 Å, c = 10.355 Å, α = 80.27 °, β = 85.27 °, γ = 60.04 °
K ×1 at 0.0023 0.0052 0.9840; neighbours 12 O at 2.73–3.44 Å
Al ×1 at 0.3349 0.4084 0.7732; neighbours 4 O at 1.74 Å
Co ×1 at 0.6618 0.1667 0.5043; neighbours 6 O at 2.01–2.16 Å
Co ×1 at 0.3367 0.8276 0.5043; neighbours 6 O at 2.02–2.13 Å
Co ×1 at 0.0010 0.5025 0.5040; neighbours 6 O at 2.02–2.16 Å
Si ×1 at 0.6676 0.7409 0.7767; neighbours 4 O at 1.62–1.64 Å
Si ×1 at 0.6676 0.5888 0.2307; neighbours 4 O at 1.59–1.64 Å
Si ×1 at 0.3338 0.2538 0.2308; neighbours 4 O at 1.59–1.64 Å
H ×1 at 0.0009 0.1062 0.6940; neighbours 1 O at 0.96 Å
H ×1 at 0.9883 0.9032 0.3019; neighbours 1 O at 0.96 Å
O ×1 at 0.0008 0.1357 0.6001; neighbours 1 H at 0.96 Å, 3 Co at 2.03–2.04 Å
O ×1 at 0.9936 0.8728 0.3957; neighbours 1 H at 0.96 Å, 3 Co at 2.07–2.11 Å
O ×1 at 0.9878 0.4849 0.8308; neighbours 1 Si at 1.62 Å, 1 Al at 1.75 Å, 2 K at 2.73–3.44 Å
O ×1 at 0.0005 0.4414 0.1715; neighbours 2 Si at 1.64 Å, 2 K at 3.26–3.28 Å
O ×1 at 0.3358 0.4642 0.6025; neighbours 1 Al at 1.74 Å, 3 Co at 2.01–2.02 Å
O ×1 at 0.6655 0.7950 0.6156; neighbours 1 Si at 1.64 Å, 3 Co at 2.09 Å
O ×1 at 0.6695 0.5396 0.3865; neighbours 1 Si at 1.59 Å, 3 Co at 2.12–2.16 Å
O ×1 at 0.3340 0.1992 0.3866; neighbours 1 Si at 1.59 Å, 3 Co at 2.12–2.16 Å
O ×1 at 0.4306 0.6401 0.8317; neighbours 1 Si at 1.62 Å, 1 Al at 1.75 Å, 2 K at 2.73–3.43 Å
O ×1 at 0.5860 0.0422 0.8314; neighbours 1 Si at 1.62 Å, 1 Al at 1.75 Å, 2 K at 2.73–3.43 Å
O ×1 at 0.5008 0.4401 0.1729; neighbours 2 Si at 1.64 Å, 2 K at 3.28 Å
O ×1 at 0.5001 0.9413 0.1708; neighbours 2 Si at 1.64 Å, 2 K at 3.25–3.28 Å
Volume 248.0 Å³ per formula unit, formation energy -1219 kcal/mol